# Crystal structures (calculated, machine-learned potential, ±0.05 eV/atom)

Ba3In2MoO9
Space group P-3m1 (No. 164), 15 atoms in the conventional cell
Cell: a = 5.847 Å, c = 7.158 Å
Ba ×1 at 0.0000 0.0000 0.5000; neighbours 12 O at 2.92–2.95 Å
Ba ×2 at 0.6667 0.3333 0.8154; neighbours 12 O at 2.82–3.01 Å
In ×2 at 0.6667 0.3333 0.3333; neighbours 6 O at 2.07–2.22 Å
Mo ×1 at 0.0000 0.0000 0.0000; neighbours 6 O at 1.92 Å
O ×6 at 0.6884 0.8442 0.8478; neighbours 1 Mo at 1.92 Å, 1 In at 2.22 Å, 4 Ba at 2.93–3.01 Å
O ×3 at 0.0000 0.5000 0.5000; neighbours 2 In at 2.07 Å, 4 Ba at 2.82–2.92 Å
Volume 211.9 Å³ per formula unit, formation energy -2.568 eV/atom
Same arrangement of atoms: Ba3In2WO9, Ba3MnTa2O9, Sr3ZnTa2O9, Ba3Lu2MoO9

Li9Co5Mn2O16
Space group Cm (No. 8), 64 atoms in the conventional cell
Cell: a = 20.483 Å, b = 2.809 Å, c = 9.757 Å, β = 113.68 °
Li ×2 at 0.3640 0.0000 0.7854; neighbours 6 O at 1.87–2.34 Å
Li ×2 at 0.1367 0.0000 0.4532; neighbours 6 O at 2.00–2.30 Å
Li ×2 at 0.3716 0.5000 0.0673; neighbours 6 O at 1.99–2.16 Å
Li ×2 at 0.3690 0.5000 0.5567; neighbours 6 O at 1.92–2.19 Å
Li ×2 at 0.1312 0.5000 0.1978; neighbours 6 O at 1.89–2.18 Å
Li ×2 at 0.3726 0.0000 0.3166; neighbours 6 O at 2.03–2.17 Å
Li ×2 at 0.1273 0.0000 0.9387; neighbours 6 O at 2.04–2.13 Å
Li ×2 at 0.1268 0.5000 0.6825; neighbours 6 O at 1.93–2.17 Å
Li ×2 at 0.2507 0.5000 0.6181; neighbours 6 O at 1.95–2.09 Å
Mn ×2 at 0.4990 0.5000 0.9997; neighbours 6 O at 1.90–1.93 Å, 2 Mn at 2.81 Å
Mn ×2 at 0.2484 0.0000 0.8671; neighbours 6 O at 1.77–2.02 Å, 2 Mn at 2.81 Å
Co ×2 at 0.0008 0.5000 0.2522; neighbours 6 O at 1.89–1.95 Å
Co ×2 at 0.0011 0.0000 0.5007; neighbours 6 O at 1.91 Å
Co ×2 at 0.2501 0.5000 0.1268; neighbours 6 O at 1.88–1.93 Å
Co ×2 at 0.4992 0.0000 0.7483; neighbours 6 O at 1.89–1.95 Å
Co ×2 at 0.2508 0.0000 0.3796; neighbours 6 O at 1.83–1.99 Å
O ×2 at 0.4444 0.0000 0.0366; neighbours 2 Mn at 1.92 Å, 1 Co at 1.95 Å, 3 Li at 2.16–2.34 Å
O ×2 at 0.1901 0.0000 0.6755; neighbours 1 Mn at 1.77 Å, 5 Li at 1.93–2.09 Å
O ×2 at 0.4471 0.5000 0.2888; neighbours 3 Co at 1.90 Å, 3 Li at 2.09–2.17 Å
O ×2 at 0.4448 0.5000 0.7893; neighbours 1 Mn at 1.90 Å, 2 Co at 1.93 Å, 3 Li at 2.16 Å
O ×2 at 0.1935 0.5000 0.4027; neighbours 4 Li at 1.89–2.01 Å, 2 Co at 1.90 Å
O ×2 at 0.4474 0.0000 0.5383; neighbours 3 Co at 1.89–1.91 Å, 3 Li at 2.09–2.19 Å
O ×2 at 0.1950 0.0000 0.1597; neighbours 3 Co at 1.91–1.99 Å, 3 Li at 2.04 Å
O ×2 at 0.1945 0.5000 0.9136; neighbours 1 Co at 1.93 Å, 2 Mn at 1.95 Å, 3 Li at 2.05–2.12 Å
O ×2 at 0.3103 0.0000 0.5791; neighbours 1 Co at 1.83 Å, 5 Li at 1.87–2.00 Å
O ×2 at 0.0543 0.0000 0.2096; neighbours 1 Mn at 1.90 Å, 2 Co at 1.93 Å, 3 Li at 2.15–2.30 Å
O ×2 at 0.3068 0.5000 0.8509; neighbours 2 Mn at 1.89 Å, 4 Li at 1.99–2.09 Å
O ×2 at 0.3046 0.5000 0.3349; neighbours 3 Co at 1.88–1.94 Å, 3 Li at 2.03 Å
O ×2 at 0.0549 0.5000 0.9645; neighbours 2 Mn at 1.93 Å, 1 Co at 1.95 Å, 3 Li at 2.13–2.18 Å
O ×2 at 0.3052 0.0000 0.0905; neighbours 2 Co at 1.92 Å, 1 Mn at 2.02 Å, 3 Li at 2.03–2.08 Å
O ×2 at 0.0532 0.0000 0.7138; neighbours 3 Co at 1.90–1.92 Å, 3 Li at 2.11–2.17 Å
O ×2 at 0.0547 0.5000 0.4613; neighbours 3 Co at 1.89–1.92 Å, 3 Li at 2.07–2.21 Å
Volume 257.1 Å³ per formula unit, formation energy -1.878 eV/atom

ErMo2Fe10
Space group Immm (No. 71), 26 atoms in the conventional cell
Cell: a = 4.775 Å, b = 8.493 Å, c = 8.566 Å
Er ×2 at 0.5000 0.0000 0.0000; neighbours 18 Fe at 2.98–3.24 Å, 2 Mo at 3.08 Å
Fe ×4 at 0.0000 0.7900 0.0000; neighbours 8 Fe at 2.48–2.69 Å, 2 Mo at 2.74 Å, 2 Er at 2.98 Å
Fe ×4 at 0.5000 0.5000 0.7268; neighbours 8 Fe at 2.44–2.64 Å, 2 Mo at 2.64 Å, 2 Er at 3.08 Å
Fe ×8 at 0.7500 0.2500 0.2500; neighbours 8 Fe at 2.39–2.61 Å, 2 Mo at 2.61 Å, 2 Er at 3.24 Å
Fe ×4 at 0.5000 0.3560 0.0000; neighbours 9 Fe at 2.45–2.69 Å, 4 Mo at 2.94 Å, 1 Er at 3.02 Å
Mo ×4 at 0.0000 0.5000 0.1410; neighbours 1 Mo at 2.42 Å, 12 Fe at 2.61–2.94 Å, 1 Er at 3.08 Å
Volume 173.7 Å³ per formula unit, formation energy 0.022 eV/atom

# Crystal structures (±1.2 kcal/mol per atom)

InN3S3O12
Space group R3c (No. 161), 114 atoms in the conventional cell
Cell: a = 16.065 Å, c = 8.913 Å
In ×6 at 0.3333 0.6667 0.1440; neighbours 6 O at 2.11–2.14 Å
S ×18 at 0.8410 0.8542 0.7311; neighbours 4 O at 1.41–1.62 Å
N ×18 at 0.6205 0.5748 0.8963; neighbours 1 O at 1.34 Å
O ×18 at 0.4131 0.6194 0.2697; neighbours 1 S at 1.47 Å, 1 In at 2.11 Å
O ×18 at 0.9205 0.8782 0.8354; neighbours 1 S at 1.47 Å, 1 In at 2.14 Å
O ×18 at 0.7534 0.8368 0.7934; neighbours 1 S at 1.41 Å
O ×18 at 0.8295 0.7550 0.6645; neighbours 1 N at 1.34 Å, 1 S at 1.62 Å
Volume 332.0 Å³ per formula unit, formation energy −251 kcal/mol

Pb3In2N4
Space group C2/c (No. 15), 36 atoms in the conventional cell
Cell: a = 10.804 Å, b = 9.485 Å, c = 6.883 Å, β = 100.04 °
In ×8 at 0.2703 0.9099 0.5491; neighbours 4 N at 2.12–2.24 Å
Pb ×8 at 0.5986 0.3039 0.0911; neighbours 3 N at 2.27–2.43 Å
Pb ×4 at 0.5000 0.0904 0.7500; neighbours 4 N at 2.31–2.87 Å
N ×8 at 0.6126 0.2868 0.4245; neighbours 2 In at 2.12–2.24 Å, 2 Pb at 2.27 Å
N ×8 at 0.3557 0.9459 0.8616; neighbours 2 In at 2.19–2.21 Å, 3 Pb at 2.31–2.87 Å
Volume 173.7 Å³ per formula unit, formation energy 107 kcal/mol

Sc3InN
Space group Pm-3m (No. 221), 5 atoms in the conventional cell
Cell: a = 4.434 Å
Sc ×3 at 0.0000 0.0000 0.5000; neighbours 2 N at 2.22 Å, 4 In at 3.14 Å, 8 Sc at 3.14 Å
In ×1 at 0.5000 0.5000 0.5000; neighbours 12 Sc at 3.14 Å
N ×1 at 0.0000 0.0000 0.0000; neighbours 6 Sc at 2.22 Å
Volume 87.2 Å³ per formula unit, formation energy −139 kcal/mol
Same arrangement of atoms: Ca3PbO, Cr3GaN, Ce3SnN, Pr3InO

# Coordination of In by N alone, 140 crystal sites

| neighbours | share |
| --- | --- |
| 1 | 3% |
| 2 | 6% |
| 3 | 21% |
| 4 | 38% |
| 5 | 12% |
| 6 | 19% |
| other | 1% |